Average K voltages between lowest structures, 0 K (computed, ±0.14 V)

| composition without K | step | K per unit of it | voltage against K metal (V) |
| --- | --- | --- | --- |
| CoPO4 | CoPO4 to KCoPO4 | 0 to 1 | 4.37 |
| CoP3O9 | CoP3O9 to KCoP3O9 | 0 to 1 | 5.11 |


MgCo5P8O28 polymorphs (±7 meV/atom)

A) P1, 476.8 Å³ per formula unit, energy above the lowest 20 meV/atom
   Mg: 5 O at 1.94–2.26 Å
   Co: 5 to 6 O at 1.76–2.34 Å
   P: 4 O at 1.45–1.66 Å
   O: 1 to 2 P at 1.45–1.66 Å, 0 to 2 Co at 1.76–2.34 Å, 0 to 1 Mg at 1.94–2.26 Å

B) P1, 536.3 Å³ per formula unit, energy above the lowest 63 meV/atom
   Mg: 6 O at 1.97–2.42 Å
   Co: 4 to 6 O at 1.76–2.11 Å
   P: 4 O at 1.45–1.63 Å
   O: 1 to 2 P at 1.45–1.63 Å, 0 to 2 Co at 1.76–2.11 Å, 0 to 1 Mg at 1.97–2.42 Å

C) P-1, 542.6 Å³ per formula unit, energy above the lowest 0 meV/atom
   Mg: 4 O at 1.96 Å
   Co: 4 to 6 O at 1.81–2.11 Å
   P: 4 O at 1.47–1.60 Å
   O: 1 to 2 P at 1.47–1.60 Å, 0 to 2 Co at 1.81–2.11 Å, 0 to 1 Mg at 1.96 Å


Relaxed crystal structures (±1.2 kcal/mol per atom)

LiCoPO4
Space group Pna2_1 (No. 33), 28 atoms in the conventional cell
Cell: a = 8.339 Å, b = 8.672 Å, c = 4.998 Å
Li ×4 at 0.5577 0.0975 0.8817; neighbours 3 O at 1.89–1.95 Å
Co ×4 at 0.6279 0.5233 0.0593; neighbours 4 O at 1.93–1.98 Å
P ×4 at 0.7351 0.3525 0.5659; neighbours 4 O at 1.52–1.57 Å
O ×4 at 0.5903 0.4387 0.7014; neighbours 1 P at 1.57 Å, 2 Co at 1.96–1.98 Å
O ×4 at 0.6130 0.9388 0.1398; neighbours 1 P at 1.52 Å, 2 Li at 1.89–1.94 Å
O ×4 at 0.7061 0.3483 0.2651; neighbours 1 P at 1.52 Å, 1 Co at 1.95 Å
O ×4 at 0.7338 0.1876 0.6789; neighbours 1 P at 1.54 Å, 1 Co at 1.93 Å, 1 Li at 1.95 Å
Volume 90.4 Å³ per formula unit, formation energy -363 kcal/mol

Ce2Zn6Ge3
Space group P-62m (No. 189), 11 atoms in the conventional cell
Cell: a = 7.620 Å, c = 4.085 Å
Ce ×2 at 0.6667 0.3333 0.0000; neighbours 6 Ge at 3.14 Å, 9 Zn at 3.23–3.41 Å, 5 Ce at 4.09–4.40 Å
Zn ×3 at 0.7118 0.0000 0.5000; neighbours 3 Ge at 2.52–2.62 Å, 4 Zn at 2.81 Å, 4 Ce at 3.41 Å
Zn ×3 at 0.1895 0.0000 0.0000; neighbours 6 Zn at 2.50–2.81 Å, 2 Ge at 2.51 Å, 2 Ce at 3.23 Å
Ge ×3 at 0.3812 0.0000 0.5000; neighbours 5 Zn at 2.51–2.62 Å, 4 Ce at 3.14 Å
Volume 205.4 Å³ per formula unit, formation energy -127 kcal/mol


Li6Co3P8O29 polymorphs (±7 kcal/mol)

A) P1, 537.8 Å³ per formula unit, relative energy 0.0 kcal/mol
   Li: 4 O at 1.83–2.28 Å
   Co: 6 O at 1.79–1.96 Å
   P: 4 O at 1.46–1.60 Å
   O: 1 to 2 P at 1.46–1.60 Å, 0 to 2 Li at 1.83–2.28 Å, 0 to 1 Co at 1.79–1.96 Å

B) P1, 543.0 Å³ per formula unit, relative energy 8.8 kcal/mol
   Li: 4 O at 1.81–2.34 Å
   Co: 6 O at 1.79–2.08 Å
   P: 4 O at 1.47–1.61 Å
   O: 1 to 2 P at 1.47–1.61 Å, 0 to 1 Co at 1.79–2.08 Å, 0 to 3 Li at 1.81–2.34 Å